# CaMg3 polymorphs (computed, ±7 meV/atom)

a) P6_3/mmc, 107.5 Å³ per formula unit, relative energy 0 meV/atom; a = 6.842 Å, c = 5.302 Å
   Ca (0.667, 0.333, 0.750): 12 Mg at 3.37–3.42 Å
   Mg (0.158, 0.317, 0.750): 6 Mg at 3.25 Å, 4 Ca at 3.37–3.42 Å
b) P-6m2, 111.4 Å³ per formula unit, relative energy 131 meV/atom; a = 3.481 Å, c = 10.607 Å
   Ca (0.000, 0.000, 0.500): 6 Mg at 3.46 Å, 6 Ca at 3.48 Å
   Mg (0.000, 0.000, 0.000): 12 Mg at 3.20–3.48 Å
   Mg (0.667, 0.333, 0.766): 9 Mg at 3.20–3.48 Å, 3 Ca at 3.46 Å
c) Fm-3m, 104.1 Å³ per formula unit, relative energy 5 meV/atom; a = 7.466 Å
   Ca (0.500, 0.000, 0.000): 14 Mg at 3.23–3.73 Å
   Mg (0.000, 0.000, 0.000): 8 Mg at 3.23 Å, 6 Ca at 3.73 Å
   Mg (0.250, 0.750, 0.750): 4 Mg at 3.23 Å, 4 Ca at 3.23 Å
d) Pm-3m, 108.3 Å³ per formula unit, relative energy 19 meV/atom; a = 4.767 Å
   Ca (0.000, 0.000, 0.000): 12 Mg at 3.37 Å
   Mg (0.500, 0.000, 0.500): 8 Mg at 3.37 Å, 4 Ca at 3.37 Å

# Relaxed crystal structures (±5 kJ/mol per atom)

### CaMg3
Space group Fm-3m (No. 225), 16 atoms in the conventional cell
Cell: a = 7.466 Å
Ca ×4; neighbours 14 Mg at 3.23–3.73 Å
Mg ×4; neighbours 8 Mg at 3.23 Å, 6 Ca at 3.73 Å
Mg ×8; neighbours 4 Mg at 3.23 Å, 4 Ca at 3.23 Å
Volume 104.1 Å³ per formula unit, formation energy -13 kJ/mol
Same arrangement of atoms: Li3Ce, SrMg3, Mg3Lu, TaSb3

### Li2Mg11W12O48
Space group Pm (No. 6), 146 atoms in the conventional cell
Cell: a = 10.267 Å, b = 10.560 Å, c = 17.388 Å, β = 91.34 °
Li: neighbours 6 O at 2.01–2.27 Å
Mg: neighbours 6 O at 1.96–2.24 Å
W: neighbours 4 to 5 O at 1.71–2.73 Å
O: neighbours 1 to 2 W at 1.71–2.73 Å, 0 to 2 Mg at 1.96–2.24 Å, 0 to 1 Li at 2.01–2.27 Å
Volume 942.4 Å³ per formula unit, formation energy -17789 kJ/mol

### Rb3ClO
Space group Pm-3m (No. 221), 5 atoms in the conventional cell
Cell: a = 5.379 Å
Rb ×3; neighbours 2 O at 2.69 Å, 4 Cl at 3.80 Å
Cl ×1; neighbours 12 Rb at 3.80 Å
O ×1; neighbours 6 Rb at 2.69 Å
Volume 155.6 Å³ per formula unit, formation energy -735 kJ/mol
Same arrangement of atoms: Ca3SbN, ThTaN3, Ca3PN, KAuBr3

### Sr2Ca2Co3FeO10
Space group P1 (No. 1), 144 atoms in the conventional cell
Cell: a = 10.684 Å, b = 11.057 Å, c = 17.161 Å, α = 71.21 °, β = 71.92 °, γ = 90.00 °
Sr: neighbours 9 O at 2.40–3.26 Å
Ca: neighbours 8 O at 2.26–3.04 Å
Fe: neighbours 4 O at 1.83–1.91 Å
Co: neighbours 4 to 6 O at 1.79–2.37 Å
O: neighbours 0 to 2 Co at 1.79–2.37 Å, 0 to 4 Ca at 2.26–3.04 Å, 0 to 4 Sr at 2.40–3.26 Å, 0 to 2 Fe at 1.83–1.91 Å
Volume 226.6 Å³ per formula unit, formation energy -3820 kJ/mol

### Li5CuV3P4O16
Space group Cm (No. 8), 116 atoms in the conventional cell
Cell: a = 9.502 Å, b = 11.971 Å, c = 10.405 Å, β = 90.07 °
Li ×4; neighbours 4 O at 1.86–2.12 Å
Li ×4; neighbours 6 O at 2.04–2.43 Å
Li ×4; neighbours 6 O at 2.08–2.23 Å
Li ×2; neighbours 4 O at 1.80–2.05 Å
Li ×4; neighbours 5 O at 2.01–2.16 Å
Li ×2; neighbours 5 O at 1.85–2.23 Å
V ×2; neighbours 6 O at 2.12–2.20 Å
V ×4; neighbours 6 O at 2.12–2.23 Å
V ×2; neighbours 6 O at 2.08–2.20 Å
V ×4; neighbours 6 O at 2.07–2.24 Å
Cu ×2; neighbours 3 O at 1.90–2.30 Å
Cu ×2; neighbours 5 O at 2.12–2.27 Å
P ×4; neighbours 4 O at 1.51–1.57 Å
P ×2; neighbours 4 O at 1.54 Å
P ×2; neighbours 4 O at 1.52–1.56 Å
P ×2; neighbours 4 O at 1.52–1.56 Å
P ×4; neighbours 4 O at 1.52–1.57 Å
P ×2; neighbours 4 O at 1.51–1.56 Å
O ×2; neighbours 1 P at 1.54 Å, 3 Li at 1.91 Å
O ×4; neighbours 1 P at 1.57 Å, 1 Cu at 1.90 Å, 2 Li at 2.12–2.40 Å, 1 V at 2.16 Å
O ×4; neighbours 1 P at 1.57 Å, 1 Li at 2.05 Å, 2 V at 2.13–2.20 Å
O ×4; neighbours 1 P at 1.54 Å, 2 Li at 1.90–2.12 Å, 1 V at 2.14 Å
O ×2; neighbours 1 P at 1.54 Å, 2 Li at 2.09 Å, 1 V at 2.12 Å
O ×4; neighbours 1 P at 1.54 Å, 1 Li at 2.08 Å, 1 V at 2.11 Å, 1 Cu at 2.27 Å
O ×4; neighbours 1 P at 1.56 Å, 2 Li at 1.86–2.16 Å, 1 V at 2.07 Å
O ×4; neighbours 1 P at 1.51 Å, 1 V at 2.14 Å, 1 Li at 2.23 Å
O ×4; neighbours 1 P at 1.56 Å, 1 Li at 2.06 Å, 2 V at 2.14 Å
O ×4; neighbours 1 P at 1.56 Å, 1 Li at 2.02 Å, 2 V at 2.12–2.20 Å
O ×4; neighbours 1 P at 1.52 Å, 1 Li at 2.05 Å, 1 V at 2.18 Å
O ×2; neighbours 1 P at 1.52 Å, 2 Li at 2.04 Å, 1 Cu at 2.12 Å
O ×2; neighbours 1 P at 1.53 Å, 3 Li at 1.85–2.16 Å, 1 Cu at 2.30 Å
O ×4; neighbours 1 P at 1.54 Å, 2 Li at 2.01–2.07 Å, 1 V at 2.23 Å
O ×2; neighbours 1 P at 1.52 Å, 1 V at 2.20 Å, 2 Li at 2.43 Å
O ×2; neighbours 1 P at 1.52 Å, 2 Li at 2.07 Å, 1 V at 2.18 Å
O ×2; neighbours 1 P at 1.51 Å, 2 Li at 2.09 Å
O ×4; neighbours 1 P at 1.55 Å, 2 Li at 2.12–2.23 Å, 1 Cu at 2.22 Å, 1 V at 2.24 Å
O ×4; neighbours 1 P at 1.56 Å, 1 Li at 2.12 Å, 2 V at 2.14–2.16 Å
O ×2; neighbours 1 P at 1.52 Å, 1 Li at 1.80 Å, 1 V at 2.08 Å
Volume 295.9 Å³ per formula unit, formation energy -6801 kJ/mol

### Ce2SnSe4
Space group Pnma (No. 62), 28 atoms in the conventional cell
Cell: a = 12.209 Å, b = 4.288 Å, c = 15.186 Å
Ce ×4; neighbours 7 Se at 2.90–3.34 Å
Ce ×4; neighbours 6 Se at 2.87–3.03 Å
Sn ×4; neighbours 7 Se at 2.76–3.44 Å
Se ×4; neighbours 3 Ce at 2.90–2.93 Å, 2 Sn at 3.44 Å
Se ×4; neighbours 1 Sn at 2.76 Å, 3 Ce at 2.88–3.08 Å
Se ×4; neighbours 4 Ce at 3.02–3.34 Å, 2 Sn at 3.31 Å
Se ×4; neighbours 3 Ce at 2.87–3.10 Å, 2 Sn at 2.99 Å
Volume 198.8 Å³ per formula unit, formation energy -1118 kJ/mol

### CsH3S2O8
Space group P2_1/c (No. 14), 56 atoms in the conventional cell
Cell: a = 7.483 Å, b = 12.567 Å, c = 8.034 Å, β = 92.98 °
Cs ×4; neighbours 12 O at 3.10–3.64 Å
H ×4; neighbours 1 O at 1.01 Å
H ×4; neighbours 1 O at 1.00 Å
H ×4; neighbours 1 O at 1.00 Å
S ×4; neighbours 4 O at 1.42–1.55 Å
S ×4; neighbours 4 O at 1.45–1.56 Å
O ×4; neighbours 1 H at 1.00 Å, 1 S at 1.55 Å, 1 Cs at 3.20 Å
O ×4; neighbours 1 S at 1.42 Å, 2 Cs at 3.11–3.64 Å
O ×4; neighbours 1 S at 1.45 Å, 2 Cs at 3.15–3.36 Å
O ×4; neighbours 1 S at 1.46 Å, 1 Cs at 3.10 Å
O ×4; neighbours 1 S at 1.42 Å, 2 Cs at 3.10–3.22 Å
O ×4; neighbours 1 H at 1.00 Å, 1 S at 1.56 Å, 1 Cs at 3.17 Å
O ×4; neighbours 1 S at 1.46 Å, 1 Cs at 3.56 Å
O ×4; neighbours 1 H at 1.01 Å, 1 S at 1.55 Å, 2 Cs at 3.46–3.56 Å
Volume 188.6 Å³ per formula unit, formation energy -2088 kJ/mol

### MgV4O4F8
Space group P1 (No. 1), 17 atoms in the conventional cell
Cell: a = 5.049 Å, b = 5.088 Å, c = 9.277 Å, α = 76.87 °, β = 76.28 °, γ = 61.19 °
Mg ×1; neighbours 4 F at 1.97–2.07 Å, 2 O at 1.99–2.04 Å
V ×1; neighbours 2 O at 1.87–1.90 Å, 4 F at 1.92–2.07 Å
V ×1; neighbours 2 O at 1.63–1.87 Å, 4 F at 1.94–2.19 Å
V ×1; neighbours 4 F at 1.91–1.94 Å, 2 O at 1.98–2.02 Å
V ×1; neighbours 2 O at 1.63–1.82 Å, 4 F at 1.94–2.29 Å
O ×1; neighbours 2 V at 1.87–1.90 Å, 1 Mg at 1.99 Å
O ×1; neighbours 2 V at 1.63–1.98 Å
O ×1; neighbours 2 V at 1.63–2.02 Å
O ×1; neighbours 2 V at 1.82–1.87 Å, 1 Mg at 2.04 Å
F ×1; neighbours 2 V at 1.92–2.00 Å
F ×1; neighbours 2 V at 2.00 Å, 1 Mg at 2.07 Å
F ×1; neighbours 2 V at 1.91–1.94 Å
F ×1; neighbours 1 Mg at 1.97 Å, 2 V at 2.07–2.19 Å
F ×1; neighbours 2 V at 1.92–2.29 Å, 1 Mg at 2.06 Å
F ×1; neighbours 2 V at 1.94 Å
F ×1; neighbours 1 Mg at 2.01 Å, 2 V at 2.03–2.07 Å
F ×1; neighbours 2 V at 1.91–1.98 Å
Volume 201.1 Å³ per formula unit, formation energy -4819 kJ/mol